## Crystal structures (computed, ±0.05 eV/atom)

### MoAs
Space group Pnma (No. 62), 8 atoms in the conventional cell
Cell: a = 5.992 Å, b = 3.350 Å, c = 6.388 Å
Mo ×4 at 0.5131 0.2500 0.1851; neighbours 6 As at 2.53–2.66 Å, 6 Mo at 2.90–3.35 Å
As ×4 at 0.6881 0.2500 0.5680; neighbours 6 Mo at 2.53–2.66 Å
Volume 32.1 Å³ per formula unit, formation energy -0.327 eV/atom

### Mo5As4
Space group I4/m (No. 87), 18 atoms in the conventional cell
Cell: a = 9.581 Å, c = 3.266 Å
Mo ×8 at 0.8781 0.7986 0.5000; neighbours 5 As at 2.48–2.66 Å, 8 Mo at 2.78–3.27 Å
Mo ×2 at 0.0000 0.0000 0.0000; neighbours 10 Mo at 2.78–3.27 Å, 4 As at 2.80 Å
As ×8 at 0.7864 0.5563 0.5000; neighbours 6 Mo at 2.48–2.80 Å
Volume 149.9 Å³ per formula unit, formation energy -0.334 eV/atom

### Na2Mo2As3O16
Space group P-1 (No. 2), 46 atoms in the conventional cell
Cell: a = 7.589 Å, b = 8.967 Å, c = 11.050 Å, α = 97.24 °, β = 103.36 °, γ = 110.60 °
Na ×2 at 0.1037 0.7339 0.9756; neighbours 9 O at 2.28–2.82 Å
Na ×2 at 0.6572 0.4699 0.6121; neighbours 7 O at 2.20–2.96 Å
Mo ×2 at 0.4210 0.1323 0.0809; neighbours 6 O at 1.68–2.25 Å
Mo ×2 at 0.2967 0.0702 0.7856; neighbours 6 O at 1.68–2.35 Å
As ×2 at 0.9259 0.8105 0.5488; neighbours 3 O at 1.75–1.81 Å
As ×2 at 0.1880 0.6240 0.6855; neighbours 3 O at 1.77–1.83 Å
As ×2 at 0.5643 0.8638 0.6045; neighbours 3 O at 1.77–1.85 Å
O ×2 at 0.3435 0.0963 0.2270; neighbours 1 As at 1.77 Å, 1 Mo at 1.87 Å
O ×2 at 0.4742 0.3331 0.0945; neighbours 1 Mo at 1.68 Å
O ×2 at 0.1939 0.0304 0.9588; neighbours 2 Mo at 1.77–2.25 Å, 1 Na at 2.54 Å
O ×2 at 0.5313 0.1023 0.9271; neighbours 3 Mo at 1.98–2.25 Å, 1 Na at 2.52 Å
O ×2 at 0.3046 0.2619 0.8047; neighbours 1 Mo at 1.68 Å
O ×2 at 0.0180 0.9460 0.6982; neighbours 1 As at 1.75 Å, 1 Mo at 1.94 Å
O ×2 at 0.2847 0.8084 0.8032; neighbours 1 As at 1.77 Å, 2 Mo at 2.14–2.35 Å, 1 Na at 2.62 Å
O ×2 at 0.3796 0.0477 0.6545; neighbours 1 Mo at 1.72 Å
O ×2 at 0.6749 0.7211 0.5548; neighbours 2 As at 1.81–1.85 Å, 2 Na at 2.38–2.59 Å
O ×2 at 0.9720 0.6383 0.5908; neighbours 2 As at 1.79 Å, 1 Na at 2.42 Å
O ×2 at 0.3412 0.6920 0.5811; neighbours 2 As at 1.78–1.83 Å, 1 Na at 2.43 Å
O ×2 at 0.1709 0.4884 0.9912; neighbours 1 O at 1.32 Å, 2 Na at 2.45–2.46 Å
O ×2 at 0.0901 0.7599 0.2254; neighbours 1 O at 1.21 Å, 1 Na at 2.77 Å
O ×2 at 0.8283 0.5639 0.8155; neighbours 1 O at 1.38 Å, 2 Na at 2.20–2.28 Å
O ×2 at 0.7453 0.4559 0.8848; neighbours 2 O at 1.32–1.38 Å, 3 Na at 2.79–2.96 Å
O ×2 at 0.8334 0.2511 0.6695; neighbours 1 O at 1.21 Å, 1 Na at 2.79 Å
Volume 333.4 Å³ per formula unit, formation energy -1.352 eV/atom

### NaMoAsO6
Space group P2_12_12_1 (No. 19), 36 atoms in the conventional cell
Cell: a = 6.546 Å, b = 7.451 Å, c = 10.005 Å
Na ×4 at 0.5078 0.8795 0.0160; neighbours 6 O at 2.33–2.53 Å
Mo ×4 at 0.7361 0.3008 0.8212; neighbours 6 O at 1.71–2.18 Å
As ×4 at 0.7569 0.7135 0.6619; neighbours 4 O at 1.66–1.70 Å
O ×4 at 0.7522 0.4096 0.0234; neighbours 1 As at 1.66 Å, 1 Mo at 2.18 Å, 1 Na at 2.33 Å
O ×4 at 0.5556 0.8570 0.6679; neighbours 1 As at 1.70 Å, 1 Mo at 1.96 Å
O ×4 at 0.4618 0.6499 0.3373; neighbours 1 As at 1.68 Å, 1 Mo at 2.02 Å, 1 Na at 2.50 Å
O ×4 at 0.7282 0.0909 0.8888; neighbours 1 Mo at 1.71 Å, 1 Na at 2.49 Å
O ×4 at 0.7561 0.7437 0.1532; neighbours 1 Mo at 1.71 Å, 2 Na at 2.36–2.53 Å
O ×4 at 0.7551 0.5899 0.8012; neighbours 1 As at 1.67 Å, 1 Mo at 2.17 Å, 1 Na at 2.48 Å
Volume 122.0 Å³ per formula unit, formation energy -1.869 eV/atom


## Crystal structures (±5 kJ/mol per atom)

### NaMoAsO6
Space group Pca2_1 (No. 29), 72 atoms in the conventional cell
Cell: a = 14.902 Å, b = 6.548 Å, c = 10.009 Å
Na ×4; neighbours 6 O at 2.34–2.50 Å
Na ×4; neighbours 6 O at 2.31–2.51 Å
Mo ×4; neighbours 6 O at 1.71–2.18 Å
Mo ×4; neighbours 6 O at 1.71–2.18 Å
As ×4; neighbours 4 O at 1.66–1.69 Å
As ×4; neighbours 4 O at 1.66–1.69 Å
O ×4; neighbours 1 As at 1.69 Å, 1 Mo at 2.02 Å, 1 Na at 2.51 Å
O ×4; neighbours 1 As at 1.66 Å, 1 Mo at 2.18 Å, 1 Na at 2.31 Å
O ×4; neighbours 1 As at 1.66 Å, 1 Mo at 2.18 Å, 1 Na at 2.34 Å
O ×4; neighbours 1 As at 1.69 Å, 1 Mo at 2.03 Å, 1 Na at 2.46 Å
O ×4; neighbours 1 Mo at 1.71 Å, 2 Na at 2.38–2.50 Å
O ×4; neighbours 1 As at 1.67 Å, 1 Mo at 2.16 Å, 1 Na at 2.50 Å
O ×4; neighbours 1 Mo at 1.71 Å, 1 Na at 2.49 Å
O ×4; neighbours 1 As at 1.69 Å, 1 Mo at 1.95 Å
O ×4; neighbours 1 As at 1.69 Å, 1 Mo at 1.95 Å
O ×4; neighbours 1 Mo at 1.71 Å, 1 Na at 2.44 Å
O ×4; neighbours 1 As at 1.67 Å, 1 Mo at 2.16 Å, 1 Na at 2.51 Å
O ×4; neighbours 1 Mo at 1.71 Å, 2 Na at 2.36–2.50 Å
Volume 122.1 Å³ per formula unit, formation energy -1624 kJ/mol

### Na2MoAs2O9
Space group P2_1 (No. 4), 56 atoms in the conventional cell
Cell: a = 7.046 Å, b = 11.985 Å, c = 9.760 Å, β = 100.03 °
Na ×2; neighbours 6 O at 2.35–2.73 Å
Na ×2; neighbours 7 O at 2.35–3.00 Å
Na ×2; neighbours 4 O at 2.24–2.49 Å
Na ×2; neighbours 5 O at 2.20–2.59 Å
Mo ×2; neighbours 6 O at 1.69–2.22 Å
Mo ×2; neighbours 6 O at 1.69–2.23 Å
As ×2; neighbours 4 O at 1.65–1.76 Å
As ×2; neighbours 4 O at 1.64–1.76 Å
As ×2; neighbours 4 O at 1.63–1.76 Å
As ×2; neighbours 4 O at 1.63–1.76 Å
O ×2; neighbours 1 As at 1.69 Å, 1 Mo at 2.00 Å, 1 Na at 2.73 Å
O ×2; neighbours 1 As at 1.69 Å, 1 Mo at 2.00 Å, 1 Na at 2.65 Å
O ×2; neighbours 1 As at 1.68 Å, 1 Mo at 2.23 Å, 2 Na at 2.64–2.68 Å
O ×2; neighbours 1 As at 1.68 Å, 1 Mo at 2.22 Å, 2 Na at 2.66–2.72 Å
O ×2; neighbours 1 As at 1.67 Å, 1 Mo at 2.16 Å, 1 Na at 2.38 Å
O ×2; neighbours 1 As at 1.67 Å, 1 Mo at 2.16 Å, 1 Na at 2.35 Å
O ×2; neighbours 1 Mo at 1.69 Å, 1 Na at 2.38 Å
O ×2; neighbours 1 Mo at 1.69 Å, 1 Na at 2.32 Å
O ×2; neighbours 1 As at 1.65 Å, 3 Na at 2.40–2.59 Å
O ×2; neighbours 1 As at 1.64 Å, 2 Na at 2.35 Å
O ×2; neighbours 1 Mo at 1.71 Å, 1 Na at 2.38 Å
O ×2; neighbours 1 Mo at 1.71 Å, 1 Na at 2.40 Å
O ×2; neighbours 1 As at 1.63 Å, 2 Na at 2.21–2.24 Å
O ×2; neighbours 1 As at 1.63 Å, 2 Na at 2.20–2.28 Å
O ×2; neighbours 2 As at 1.76 Å
O ×2; neighbours 2 As at 1.76 Å, 1 Na at 3.00 Å
O ×2; neighbours 1 As at 1.69 Å, 1 Mo at 1.99 Å
O ×2; neighbours 1 As at 1.69 Å, 1 Mo at 1.98 Å
Volume 202.9 Å³ per formula unit, formation energy -2466 kJ/mol

### NaMoAsO8
Space group P-1 (No. 2), 44 atoms in the conventional cell
Cell: a = 6.908 Å, b = 10.218 Å, c = 10.356 Å, α = 67.67 °, β = 73.84 °, γ = 73.38 °
Na ×2; neighbours 5 O at 2.31–2.59 Å
Na ×2; neighbours 6 O at 2.18–2.91 Å
Mo ×2; neighbours 6 O at 1.70–2.32 Å
Mo ×2; neighbours 6 O at 1.69–2.38 Å
As ×2; neighbours 4 O at 1.60–1.88 Å
As ×2; neighbours 4 O at 1.67–1.72 Å
O ×2; neighbours 1 Mo at 1.70 Å, 1 Na at 2.34 Å
O ×2; neighbours 1 Mo at 1.70 Å, 1 Na at 2.43 Å
O ×2; neighbours 1 Mo at 1.69 Å
O ×2; neighbours 1 Mo at 1.69 Å
O ×2; neighbours 2 Mo at 1.90–1.93 Å, 1 Na at 2.45 Å
O ×2; neighbours 1 As at 1.67 Å, 1 Mo at 2.00 Å
O ×2; neighbours 1 As at 1.68 Å, 1 Mo at 1.99 Å
O ×2; neighbours 1 As at 1.67 Å, 1 Mo at 2.22 Å, 1 Na at 2.37 Å
O ×2; neighbours 1 As at 1.72 Å, 1 Mo at 2.38 Å
O ×2; neighbours 1 As at 1.69 Å, 2 Mo at 2.31 Å
O ×2; neighbours 1 As at 1.70 Å, 1 Na at 2.31 Å
O ×2; neighbours 1 O at 1.32 Å, 1 As at 1.88 Å, 1 Na at 2.47 Å
O ×2; neighbours 1 As at 1.60 Å, 1 Na at 2.18 Å
O ×2; neighbours 1 O at 1.32 Å, 1 Na at 2.59 Å
O ×2; neighbours 2 Na at 2.55–2.58 Å
O ×2; neighbours 1 O at 1.21 Å, 1 Na at 2.91 Å
Volume 159.0 Å³ per formula unit, formation energy -1309 kJ/mol

### Mo12Ni5As18
Space group C2/m (No. 12), 70 atoms in the conventional cell
Cell: a = 13.016 Å, b = 3.343 Å, c = 26.015 Å, β = 103.51 °
Ni ×4; neighbours 6 As at 2.39–2.44 Å, 2 Mo at 2.80–2.83 Å
Ni ×2; neighbours 6 As at 2.41–2.45 Å, 2 Mo at 2.81 Å
Ni ×4; neighbours 6 As at 2.33–2.64 Å, 2 Mo at 2.74 Å
Mo ×4; neighbours 6 As at 2.52–2.61 Å, 1 Ni at 2.83 Å, 5 Mo at 3.08–3.34 Å
Mo ×4; neighbours 6 As at 2.49–2.60 Å, 1 Ni at 2.80 Å, 5 Mo at 3.08–3.34 Å
Mo ×4; neighbours 6 As at 2.50–2.59 Å, 1 Ni at 2.81 Å, 5 Mo at 3.05–3.34 Å
Mo ×4; neighbours 6 As at 2.53–2.64 Å, 5 Mo at 2.84–3.34 Å
Mo ×4; neighbours 6 As at 2.50–2.62 Å, 1 Ni at 2.74 Å, 5 Mo at 3.05–3.34 Å
Mo ×4; neighbours 6 As at 2.50–2.62 Å, 1 Ni at 2.75 Å, 5 Mo at 3.05–3.34 Å
As ×4; neighbours 2 Ni at 2.44 Å, 3 Mo at 2.57 Å
As ×4; neighbours 3 Ni at 2.44–2.60 Å, 3 Mo at 2.60–2.62 Å
As ×4; neighbours 3 Ni at 2.45–2.64 Å, 3 Mo at 2.59–2.62 Å
As ×4; neighbours 1 Ni at 2.43 Å, 5 Mo at 2.49–2.58 Å
As ×4; neighbours 1 Ni at 2.39 Å, 5 Mo at 2.52–2.57 Å
As ×4; neighbours 1 Ni at 2.41 Å, 5 Mo at 2.50–2.57 Å
As ×4; neighbours 4 Mo at 2.53–2.64 Å, 1 As at 2.73 Å
As ×4; neighbours 2 Ni at 2.33 Å, 4 Mo at 2.50–2.58 Å
As ×4; neighbours 2 Ni at 2.33 Å, 4 Mo at 2.50–2.58 Å
Volume 550.3 Å³ per formula unit, formation energy -1164 kJ/mol

### MoAs2O7
Space group P2_1/c (No. 14), 40 atoms in the conventional cell
Cell: a = 7.752 Å, b = 4.534 Å, c = 16.657 Å, β = 107.43 °
Mo ×4; neighbours 6 O at 1.68–2.28 Å
As ×4; neighbours 3 O at 1.77–1.84 Å
As ×4; neighbours 4 O at 1.68–1.70 Å
O ×4; neighbours 2 As at 1.77–1.79 Å
O ×4; neighbours 1 Mo at 1.68 Å
O ×4; neighbours 1 As at 1.68 Å, 1 Mo at 1.99 Å
O ×4; neighbours 1 As at 1.69 Å, 1 Mo at 2.02 Å
O ×4; neighbours 2 As at 1.68–1.84 Å
O ×4; neighbours 1 As at 1.70 Å, 2 Mo at 2.28 Å
O ×4; neighbours 1 Mo at 1.69 Å
Volume 139.6 Å³ per formula unit, formation energy -1561 kJ/mol

### MoAs2O7
Space group P2_1/c (No. 14), 40 atoms in the conventional cell
Cell: a = 7.543 Å, b = 8.909 Å, c = 9.919 Å, β = 93.76 °
Mo ×4; neighbours 5 O at 1.68–2.08 Å
As ×4; neighbours 4 O at 1.66–1.70 Å
As ×4; neighbours 3 O at 1.71–1.83 Å
O ×4; neighbours 1 Mo at 1.68 Å
O ×4; neighbours 1 As at 1.67 Å, 1 Mo at 2.08 Å
O ×4; neighbours 2 As at 1.70–1.83 Å
O ×4; neighbours 2 As at 1.70–1.83 Å
O ×4; neighbours 1 As at 1.71 Å, 1 Mo at 1.94 Å
O ×4; neighbours 1 As at 1.66 Å, 1 Mo at 2.01 Å
O ×4; neighbours 1 Mo at 1.70 Å
Volume 166.3 Å³ per formula unit, formation energy -1511 kJ/mol

### RbMoAsO6
Space group Fddd (No. 70), 144 atoms in the conventional cell
Cell: a = 11.036 Å, b = 12.627 Å, c = 16.277 Å
Rb ×16; neighbours 10 O at 2.97–3.50 Å
Mo ×16; neighbours 6 O at 1.70–2.22 Å
As ×16; neighbours 4 O at 1.66–1.70 Å
O ×32; neighbours 1 Mo at 1.70 Å, 2 Rb at 2.99–3.16 Å
O ×32; neighbours 1 As at 1.70 Å, 1 Mo at 1.98 Å, 1 Rb at 2.97 Å
O ×32; neighbours 1 As at 1.66 Å, 1 Mo at 2.22 Å, 2 Rb at 2.99–3.50 Å
Volume 141.8 Å³ per formula unit, formation energy -1656 kJ/mol

### Rb2Mo3As4O22
Space group C2/c (No. 15), 124 atoms in the conventional cell
Cell: a = 20.819 Å, b = 9.721 Å, c = 9.460 Å, β = 97.06 °
Rb ×8; neighbours 11 O at 2.87–3.70 Å
Mo ×8; neighbours 6 O at 1.69–2.23 Å
Mo ×4; neighbours 6 O at 1.70–2.17 Å
As ×8; neighbours 4 O at 1.65–1.75 Å
As ×8; neighbours 4 O at 1.65–1.73 Å
O ×8; neighbours 1 As at 1.65 Å, 1 Mo at 2.14 Å, 1 Rb at 3.20 Å
O ×8; neighbours 1 As at 1.69 Å, 1 Mo at 2.01 Å, 1 Rb at 2.93 Å
O ×8; neighbours 1 As at 1.66 Å, 1 Mo at 2.23 Å, 1 Rb at 3.14 Å
O ×8; neighbours 2 As at 1.73–1.75 Å, 2 Rb at 3.60–3.70 Å
O ×8; neighbours 1 As at 1.67 Å, 1 Mo at 2.02 Å
O ×8; neighbours 1 As at 1.65 Å, 1 Mo at 2.17 Å, 1 Rb at 3.23 Å
O ×8; neighbours 1 As at 1.68 Å, 1 Mo at 2.03 Å, 1 Rb at 2.93 Å
O ×8; neighbours 1 Mo at 1.69 Å, 1 Rb at 2.91 Å
O ×8; neighbours 1 Mo at 1.70 Å, 1 Rb at 2.87 Å
O ×8; neighbours 1 Mo at 1.70 Å, 1 Rb at 3.04 Å
O ×8; neighbours 1 O at 1.21 Å, 1 Rb at 3.18 Å
Volume 475.0 Å³ per formula unit, formation energy -5026 kJ/mol